# Relaxed crystal structures (calculated, machine-learned potential, ±3 kJ/mol per atom)

### CaNi2O4
Space group P1 (No. 1), 42 atoms in the conventional cell
Cell: a = 6.010 Å, b = 6.017 Å, c = 14.867 Å, α = 89.93 °, β = 89.73 °, γ = 60.12 °
Ca ×1 at 0.3398 0.3339 0.0407
Ca ×1 at 0.0144 0.9945 0.3846
Ca ×1 at 0.6652 0.6686 0.3372
Ca ×1 at 0.6769 0.6525 0.7672
Ca ×1 at 0.9968 0.0094 0.9878
Ca ×1 at 0.9929 0.0049 0.6252
Ni ×1 at 0.8318 0.8414 0.1665
Ni ×1 at 0.8319 0.3323 0.1667
Ni ×1 at 0.5035 0.5020 0.5122
Ni ×1 at 0.3225 0.8416 0.1654
Ni ×1 at 0.5048 0.9937 0.5115
Ni ×1 at 0.3384 0.3230 0.6601
Ni ×1 at 0.3177 0.3432 0.2783
Ni ×1 at 0.1799 0.1604 0.8244
Ni ×1 at 0.9992 0.5011 0.5078
Ni ×1 at 0.1764 0.6517 0.8244
Ni ×1 at 0.6648 0.1608 0.8241
Ni ×1 at 0.6561 0.6850 0.9597
O ×1 at 0.1436 0.1503 0.1022
O ×1 at 0.0283 0.9878 0.2389
O ×1 at 0.1420 0.7147 0.1008
O ×1 at 0.7098 0.1478 0.1040
O ×1 at 0.8163 0.8162 0.4502
O ×1 at 0.9678 0.5189 0.2291
O ×1 at 0.7121 0.6432 0.5881
O ×1 at 0.5032 0.9857 0.2321
O ×1 at 0.6193 0.6943 0.0874
O ×1 at 0.8147 0.3701 0.4499
O ×1 at 0.3752 0.8122 0.4543
O ×1 at 0.5027 0.5157 0.2314
O ×1 at 0.4871 0.4417 0.7389
O ×1 at 0.6037 0.1980 0.5735
O ×1 at 0.1976 0.6038 0.5777
O ×1 at 0.3527 0.3004 0.8871
O ×1 at 0.2775 0.3638 0.4158
O ×1 at 0.4806 0.0429 0.7302
O ×1 at 0.0779 0.4401 0.7419
O ×1 at 0.1970 0.1976 0.5744
O ×1 at 0.3377 0.8407 0.8905
O ×1 at 0.8226 0.3586 0.8966
O ×1 at 0.9942 0.0164 0.7700
O ×1 at 0.8235 0.8390 0.8910
Volume 77.7 Å³ per formula unit, formation energy -1089 kJ/mol

### CaNiO3
Space group Pnma (No. 62), 20 atoms in the conventional cell
Cell: a = 5.277 Å, b = 7.364 Å, c = 5.210 Å
Ca ×4 at 0.0522 0.7500 0.4892
Ni ×4 at 0.0000 0.5000 0.0000
O ×4 at 0.5152 0.2500 0.4191
O ×8 at 0.2943 0.9592 0.2032
Volume 50.6 Å³ per formula unit, formation energy -859 kJ/mol

### CaNi4O6
Space group P2_1 (No. 4), 22 atoms in the conventional cell
Cell: a = 2.996 Å, b = 14.615 Å, c = 5.039 Å, β = 105.54 °
Ca ×2 at 0.1847 0.2490 0.8174
Ni ×2 at 0.3697 0.9576 0.2270
Ni ×2 at 0.9327 0.3698 0.3203
Ni ×2 at 0.6559 0.0409 0.7774
Ni ×2 at 0.0675 0.6344 0.6833
O ×2 at 0.0052 0.4939 0.4746
O ×2 at 0.5611 0.1493 0.5875
O ×2 at 0.4271 0.8433 0.4318
O ×2 at 0.3224 0.0815 0.0393
O ×2 at 0.7533 0.9235 0.9497
O ×2 at 0.8450 0.2566 0.1611
Volume 106.3 Å³ per formula unit, formation energy -1595 kJ/mol

### CaNiO2
Space group P2_1/m (No. 11), 16 atoms in the conventional cell
Cell: a = 7.641 Å, b = 3.199 Å, c = 7.722 Å, β = 109.42 °
Ca ×2 at 0.5703 0.2500 0.1851
Ca ×2 at 0.2926 0.2500 0.4269
Ni ×2 at 0.8209 0.2500 0.9424
Ni ×2 at 0.9373 0.7500 0.3084
O ×2 at 0.2879 0.2500 0.9394
O ×2 at 0.9544 0.7500 0.8280
O ×2 at 0.5704 0.2500 0.6965
O ×2 at 0.8388 0.2500 0.4358
Volume 44.5 Å³ per formula unit, formation energy -849 kJ/mol

### CaNi2O4
Space group C222_1 (No. 20), 28 atoms in the conventional cell
Cell: a = 3.056 Å, b = 9.655 Å, c = 9.415 Å
Ca ×4 at 0.5000 0.3972 0.2500
Ni ×8 at 0.0109 0.3587 0.5691
O ×8 at 0.4684 0.2317 0.8938
O ×4 at 0.0000 0.4361 0.7500
O ×4 at 0.4151 0.5000 0.5000
Volume 69.5 Å³ per formula unit, formation energy -1133 kJ/mol

### CaNi2O5
Space group Pmmn (No. 59), 16 atoms in the conventional cell, origin choice 2
Cell: a = 3.621 Å, b = 10.408 Å, c = 5.422 Å
Ca ×2 at 0.2500 0.7500 0.4415
Ni ×4 at 0.7500 0.6004 0.0143
O ×2 at 0.2500 0.2500 0.8173
O ×4 at 0.2500 0.5687 0.1014
O ×4 at 0.7500 0.8216 0.6881
Volume 102.2 Å³ per formula unit, formation energy -1055 kJ/mol

### CaNi2O4
Space group P1 (No. 1), 56 atoms in the conventional cell
Cell: a = 6.045 Å, b = 6.217 Å, c = 19.595 Å, α = 84.64 °, β = 81.59 °, γ = 61.03 °
Ca ×1 at 0.8439 0.8315 0.9711
Ca ×1 at 0.3610 0.8863 0.8754
Ca ×1 at 0.6112 0.5675 0.7088
Ca ×1 at 0.1388 0.5926 0.6225
Ca ×1 at 0.8828 0.3840 0.3746
Ca ×1 at 0.0001 0.9977 0.5037
Ca ×1 at 0.6249 0.1277 0.1259
Ca ×1 at 0.7621 0.7381 0.2449
Ni ×1 at 0.3688 0.3878 0.8755
Ni ×1 at 0.2526 0.2360 0.7514
Ni ×1 at 0.8556 0.3866 0.8752
Ni ×1 at 0.3691 0.3228 0.4656
Ni ×1 at 0.1372 0.0978 0.6324
Ni ×1 at 0.8765 0.9438 0.7849
Ni ×1 at 0.1138 0.0633 0.2169
Ni ×1 at 0.6260 0.0992 0.6312
Ni ×1 at 0.8707 0.8954 0.3683
Ni ×1 at 0.6002 0.7645 0.5192
Ni ×1 at 0.3771 0.8861 0.3714
Ni ×1 at 0.1410 0.6206 0.1235
Ni ×1 at 0.6167 0.6211 0.1233
Ni ×1 at 0.3976 0.4352 0.2813
Ni ×1 at 0.4998 0.4962 0.9980
Ni ×1 at 0.1116 0.2481 0.0248
O ×1 at 0.6714 0.6296 0.9398
O ×1 at 0.5724 0.5155 0.8254
O ×1 at 0.2484 0.6298 0.9405
O ×1 at 0.6603 0.2286 0.9374
O ×1 at 0.0237 0.6274 0.8216
O ×1 at 0.4339 0.3547 0.6922
O ×1 at 0.5096 0.1235 0.8130
O ×1 at 0.3666 0.2436 0.5641
O ×1 at 0.0136 0.3545 0.6915
O ×1 at 0.1507 0.2619 0.9255
O ×1 at 0.4228 0.9680 0.6813
O ×1 at 0.0395 0.1241 0.8116
O ×1 at 0.2199 0.1542 0.4327
O ×1 at 0.8200 0.2581 0.5930
O ×1 at 0.3050 0.8265 0.5758
O ×1 at 0.0878 0.0189 0.3180
O ×1 at 0.7120 0.1575 0.4291
O ×1 at 0.9012 0.9464 0.6895
O ×1 at 0.2268 0.6473 0.4420
O ×1 at 0.7893 0.8268 0.5736
O ×1 at 0.5527 0.1014 0.3063
O ×1 at 0.9779 0.8993 0.1778
O ×1 at 0.0561 0.6054 0.3164
O ×1 at 0.8377 0.7437 0.0813
O ×1 at 0.4502 0.8996 0.1778
O ×1 at 0.6678 0.7628 0.4214
O ×1 at 0.9707 0.3811 0.1833
O ×1 at 0.5372 0.6028 0.3169
O ×1 at 0.3379 0.7664 0.0568
O ×1 at 0.7640 0.3623 0.0570
O ×1 at 0.4191 0.4872 0.1799
O ×1 at 0.3150 0.3615 0.0574
Volume 79.7 Å³ per formula unit, formation energy -1034 kJ/mol

### CaNi3O7
Space group Pnma (No. 62), 44 atoms in the conventional cell
Cell: a = 11.132 Å, b = 10.088 Å, c = 5.231 Å
Ca ×4 at 0.4183 0.2500 0.1499
Ni ×8 at 0.8062 0.5289 0.8419
Ni ×4 at 0.7472 0.2500 0.8472
O ×8 at 0.2139 0.6198 0.3931
O ×8 at 0.2100 0.6203 0.9179
O ×4 at 0.0874 0.2500 0.6312
O ×8 at 0.4466 0.9069 0.6859
Volume 146.9 Å³ per formula unit, formation energy -954 kJ/mol

---

# Relaxed crystal structure (±0.7 kcal/mol per atom)

### Ca2Ni3O8
Space group C2/m (No. 12), 26 atoms in the conventional cell
Cell: a = 10.847 Å, b = 5.760 Å, c = 4.877 Å, β = 109.46 °
Ca ×4; neighbours 6 O at 2.23–2.40 Å
Ni ×2; neighbours 6 O at 1.86 Å
Ni ×4; neighbours 6 O at 1.85–1.94 Å
O ×4; neighbours 2 Ni at 1.85 Å, 1 Ca at 2.27 Å
O ×4; neighbours 3 Ni at 1.88–1.94 Å, 1 Ca at 2.37 Å
O ×8; neighbours 2 Ni at 1.86 Å, 2 Ca at 2.23–2.40 Å
Volume 143.6 Å³ per formula unit, formation energy -496 kcal/mol